Relaxed crystal structures (calculated, ±1.2 kcal/mol per atom)

### Ba3NbAs3O
Space group Pnma (No. 62), 32 atoms in the conventional cell
Cell: a = 6.711 Å, b = 11.084 Å, c = 13.459 Å
Ba ×8 at 0.2433 0.0457 0.6306; neighbours 1 O at 2.63 Å, 5 As at 3.28–3.53 Å
Ba ×4 at 0.2739 0.2500 0.3728; neighbours 1 O at 2.64 Å, 5 As at 3.22–3.38 Å
Nb ×4 at 0.6609 0.7500 0.0459; neighbours 1 O at 1.88 Å, 3 As at 2.46 Å
As ×4 at 0.2722 0.2500 0.1338; neighbours 1 Nb at 2.46 Å, 5 Ba at 3.22–3.37 Å
As ×8 at 0.7361 0.4452 0.6179; neighbours 1 Nb at 2.47 Å, 5 Ba at 3.31–3.53 Å
O ×4 at 0.1183 0.2500 0.5534; neighbours 1 Nb at 1.88 Å, 3 Ba at 2.63–2.64 Å
Volume 250.3 Å³ per formula unit, formation energy -298 kcal/mol

### BaNi9As5
Space group P6_3/mmc (No. 194), 30 atoms in the conventional cell
Cell: a = 6.730 Å, c = 11.168 Å
Ba ×2 at 0.0000 0.0000 0.5000; neighbours 12 As at 3.44–3.94 Å, 18 Ni at 3.59–3.70 Å
Ni ×12 at 0.4646 0.9291 0.6069; neighbours 4 As at 2.36–2.42 Å, 5 Ni at 2.53–2.65 Å, 2 Ba at 3.59 Å
Ni ×6 at 0.7912 0.5823 0.7500; neighbours 4 As at 2.25–2.56 Å, 6 Ni at 2.51–2.61 Å, 2 Ba at 3.70 Å
As ×6 at 0.1717 0.3434 0.7500; neighbours 6 Ni at 2.25–2.36 Å, 2 Ba at 3.44 Å
As ×4 at 0.6667 0.3333 0.5607; neighbours 9 Ni at 2.41–2.56 Å, 3 Ba at 3.94 Å
Volume 219.0 Å³ per formula unit, formation energy -184 kcal/mol

### BaNi2As2
Space group I4/mmm (No. 139), 10 atoms in the conventional cell
Cell: a = 4.084 Å, c = 11.846 Å
Ba ×2 at 0.5000 0.5000 0.5000; neighbours 10 As at 3.40–4.14 Å, 8 Ni at 3.60 Å, 4 Ba at 4.08 Å
Ni ×4 at 0.5000 0.0000 0.7500; neighbours 4 As at 2.36 Å, 4 Ni at 2.89 Å, 4 Ba at 3.60 Å
As ×4 at 0.5000 0.5000 0.8492; neighbours 4 Ni at 2.36 Å, 5 Ba at 3.40–4.14 Å
Volume 98.8 Å³ per formula unit, formation energy -88 kcal/mol

### Ba4As2O
Space group I4/mmm (No. 139), 14 atoms in the conventional cell
Cell: a = 5.118 Å, c = 17.185 Å
Ba ×4 at 0.5000 0.5000 0.1750; neighbours 1 O at 3.01 Å, 5 As at 3.25–3.68 Å
Ba ×4 at 0.5000 0.0000 0.5000; neighbours 2 O at 2.56 Å, 4 As at 3.46 Å
As ×4 at 0.5000 0.5000 0.3643; neighbours 9 Ba at 3.25–3.68 Å
O ×2 at 0.5000 0.5000 0.0000; neighbours 6 Ba at 2.56–3.01 Å
Volume 225.0 Å³ per formula unit, formation energy -285 kcal/mol

### Ba2As6O11
Space group P1 (No. 1), 19 atoms in the conventional cell
Cell: a = 5.244 Å, b = 7.052 Å, c = 8.961 Å, α = 71.13 °, β = 86.50 °, γ = 82.72 °
Ba ×1 at 0.2214 0.3190 0.4298; neighbours 11 O at 2.71–3.57 Å
Ba ×1 at 0.7528 0.7043 0.5646; neighbours 10 O at 2.71–2.99 Å
As ×1 at 0.7332 0.1326 0.1794; neighbours 3 O at 1.78 Å
As ×1 at 0.2531 0.8802 0.8336; neighbours 3 O at 1.77–1.79 Å
As ×1 at 0.7894 0.6029 0.1060; neighbours 3 O at 1.69–1.84 Å
As ×1 at 0.2444 0.4010 0.9136; neighbours 3 O at 1.68–1.84 Å
As ×1 at 0.2586 0.8704 0.2698; neighbours 3 O at 1.69–1.88 Å
As ×1 at 0.7219 0.1397 0.7473; neighbours 3 O at 1.69–1.88 Å
O ×1 at 0.9881 0.0383 0.3189; neighbours 2 As at 1.80–1.86 Å, 2 Ba at 2.90–2.99 Å
O ×1 at 0.9902 0.9653 0.7002; neighbours 2 As at 1.79–1.87 Å, 2 Ba at 2.94–3.17 Å
O ×1 at 0.9957 0.4051 0.8022; neighbours 1 As at 1.68 Å, 1 Ba at 2.71 Å
O ×1 at 0.1024 0.4700 0.0819; neighbours 2 As at 1.82 Å, 1 Ba at 3.03 Å
O ×1 at 0.6518 0.3679 0.2147; neighbours 2 As at 1.78–1.84 Å, 2 Ba at 2.86–3.57 Å
O ×1 at 0.3530 0.6470 0.8024; neighbours 2 As at 1.77–1.84 Å, 1 Ba at 2.87 Å
O ×1 at 0.2761 0.6880 0.4468; neighbours 1 As at 1.69 Å, 3 Ba at 2.71–2.88 Å
O ×1 at 0.7144 0.3225 0.5708; neighbours 1 As at 1.69 Å, 3 Ba at 2.71–2.95 Å
O ×1 at 0.4894 0.0248 0.3175; neighbours 2 As at 1.79–1.88 Å, 2 Ba at 2.78–2.87 Å
O ×1 at 0.4762 0.0056 0.6887; neighbours 2 As at 1.78–1.88 Å, 2 Ba at 2.89 Å
O ×1 at 0.8609 0.6677 0.2630; neighbours 1 As at 1.69 Å, 2 Ba at 2.81–2.94 Å
Volume 310.9 Å³ per formula unit, formation energy -832 kcal/mol

### BaAs4O14
Space group Pmna (No. 53), 38 atoms in the conventional cell
Cell: a = 10.032 Å, b = 4.848 Å, c = 12.059 Å
Ba ×2 at 0.0000 0.5000 0.5000; neighbours 8 O at 2.77–2.79 Å
As ×4 at 0.6313 0.0000 0.5000; neighbours 6 O at 1.78–1.85 Å, 1 As at 2.64 Å
As ×4 at 0.5000 0.7256 0.7029; neighbours 4 O at 1.68–1.70 Å
O ×8 at 0.6382 0.7755 0.6243; neighbours 2 As at 1.70–1.85 Å
O ×4 at 0.5000 0.8788 0.8276; neighbours 1 As at 1.68 Å, 1 Ba at 2.77 Å
O ×4 at 0.5000 0.4229 0.7705; neighbours 1 As at 1.68 Å, 1 Ba at 2.79 Å
O ×4 at 0.5000 0.2033 0.5612; neighbours 2 As at 1.80 Å
O ×8 at 0.7096 0.1352 0.9627; neighbours 1 As at 1.78 Å, 1 Ba at 2.78 Å
Volume 293.2 Å³ per formula unit, formation energy -464 kcal/mol

### BaAs2O6
Space group C2/c (No. 15), 36 atoms in the conventional cell
Cell: a = 7.301 Å, b = 17.721 Å, c = 4.960 Å, β = 128.74 °
Ba ×4 at 0.0000 0.8562 0.7500; neighbours 10 O at 2.68–3.43 Å
As ×4 at 0.5000 0.9655 0.7500; neighbours 6 O at 1.81–1.87 Å, 3 As at 2.72–2.76 Å
As ×4 at 0.5000 0.8119 0.7500; neighbours 4 O at 1.64–1.76 Å, 1 As at 2.72 Å
O ×8 at 0.3219 0.9695 0.8930; neighbours 2 As at 1.81–1.83 Å, 1 Ba at 2.82 Å
O ×8 at 0.3166 0.8845 0.4614; neighbours 2 As at 1.76–1.87 Å, 2 Ba at 2.80–3.43 Å
O ×8 at 0.3538 0.7675 0.8521; neighbours 1 As at 1.64 Å, 2 Ba at 2.68–2.79 Å
Volume 125.1 Å³ per formula unit, formation energy -425 kcal/mol

### Ba3As2S8O7
Space group P2_1/c (No. 14), 80 atoms in the conventional cell
Cell: a = 10.576 Å, b = 12.420 Å, c = 14.438 Å, β = 111.22 °
Ba ×4 at 0.7702 0.5271 0.6807; neighbours 5 O at 2.58–2.81 Å, 2 S at 3.18–3.78 Å
Ba ×4 at 0.8197 0.1425 0.8059; neighbours 4 O at 2.63–2.72 Å, 2 S at 3.17–3.39 Å
Ba ×4 at 0.6082 0.6456 0.1740; neighbours 4 O at 2.62–2.78 Å, 1 S at 3.10 Å
As ×4 at 0.0466 0.2455 0.1884; neighbours 1 O at 1.70 Å, 2 S at 2.34–2.39 Å
As ×4 at 0.5443 0.7074 0.4159; neighbours 3 S at 2.17–2.40 Å
S ×4 at 0.3923 0.8325 0.7722; neighbours 1 As at 2.17 Å, 3 Ba at 3.10–3.18 Å
S ×4 at 0.0956 0.5238 0.0107; neighbours 1 O at 1.48 Å, 1 S at 2.02 Å
S ×4 at 0.4801 0.1149 0.5741; neighbours 1 O at 1.59 Å, 1 As at 2.23 Å
S ×4 at 0.4266 0.6247 0.5115; neighbours 1 O at 1.55 Å, 1 S at 2.01 Å, 1 As at 2.40 Å
S ×4 at 0.0809 0.1079 0.0845; neighbours 1 O at 1.54 Å, 1 S at 2.08 Å, 1 As at 2.39 Å
S ×4 at 0.7446 0.2926 0.5080; neighbours 1 S at 2.01 Å, 2 Ba at 3.39–3.78 Å
S ×4 at 0.0921 0.2285 0.9883; neighbours 1 O at 1.58 Å, 1 S at 2.08 Å
S ×4 at 0.9345 0.8897 0.6945; neighbours 1 O at 1.61 Å, 1 As at 2.34 Å
O ×4 at 0.0933 0.1678 0.8924; neighbours 1 S at 1.58 Å, 2 Ba at 2.71 Å
O ×4 at 0.5352 0.6450 0.6156; neighbours 1 S at 1.55 Å, 2 Ba at 2.74–2.76 Å
O ×4 at 0.7779 0.9381 0.8547; neighbours 1 S at 1.54 Å, 2 Ba at 2.71–2.78 Å
O ×4 at 0.9671 0.0047 0.7490; neighbours 1 S at 1.61 Å, 2 Ba at 2.60–2.64 Å
O ×4 at 0.7899 0.7105 0.7696; neighbours 1 As at 1.70 Å, 2 Ba at 2.58–2.62 Å
O ×4 at 0.8254 0.4757 0.8810; neighbours 1 S at 1.48 Å, 1 Ba at 2.81 Å
O ×4 at 0.6203 0.0695 0.6493; neighbours 1 S at 1.59 Å, 2 Ba at 2.63–2.70 Å
Volume 441.9 Å³ per formula unit, formation energy -589 kcal/mol